## Relaxed crystal structures (calculated, ±0.03 eV per atom)

### Ti2Sn3O10
Space group Cmm2 (No. 35), 60 atoms in the conventional cell
Cell: a = 6.592 Å, b = 6.603 Å, c = 15.468 Å
Ti ×2 at 0.5000 0.5000 0.9959; neighbours 6 O at 1.93–1.99 Å
Ti ×2 at 0.5000 0.5000 0.5977; neighbours 6 O at 1.94–1.98 Å
Ti ×2 at 0.0000 0.0000 0.4032; neighbours 6 O at 1.95–1.97 Å
Ti ×2 at 0.5000 0.0000 0.9025; neighbours 6 O at 1.93–1.99 Å
Sn ×2 at 0.0000 0.0000 0.8008; neighbours 6 O at 2.03–2.07 Å
Sn ×2 at 0.0000 0.0000 0.1996; neighbours 6 O at 2.02–2.06 Å
Sn ×2 at 0.5000 0.0000 0.3018; neighbours 6 O at 2.04 Å
Sn ×2 at 0.5000 0.0000 0.5012; neighbours 6 O at 2.03–2.07 Å
Sn ×2 at 0.5000 0.0000 0.7009; neighbours 6 O at 2.04 Å
Sn ×2 at 0.5000 0.0000 0.0959; neighbours 6 O at 2.04 Å
O ×4 at 0.5000 0.6870 0.5008; neighbours 2 Ti at 1.94 Å, 1 Sn at 2.07 Å
O ×4 at 0.5000 0.6985 0.9042; neighbours 2 Ti at 1.93–1.99 Å, 1 Sn at 2.07 Å
O ×4 at 0.5000 0.6914 0.6964; neighbours 1 Ti at 1.98 Å, 2 Sn at 2.04 Å
O ×4 at 0.5000 0.6910 0.3050; neighbours 1 Ti at 1.97 Å, 2 Sn at 2.04–2.06 Å
O ×4 at 0.5000 0.6912 0.0943; neighbours 1 Ti at 1.98 Å, 2 Sn at 2.04–2.06 Å
O ×4 at 0.3012 0.0000 0.9937; neighbours 2 Ti at 1.93–1.99 Å, 1 Sn at 2.05 Å
O ×4 at 0.3082 0.0000 0.8047; neighbours 1 Ti at 1.97 Å, 2 Sn at 2.03 Å
O ×4 at 0.3058 0.0000 0.1990; neighbours 3 Sn at 2.02–2.05 Å
O ×4 at 0.2975 0.0000 0.6001; neighbours 1 Ti at 1.96 Å, 2 Sn at 2.03–2.05 Å
O ×4 at 0.2975 0.0000 0.4021; neighbours 1 Ti at 1.96 Å, 2 Sn at 2.03 Å
Volume 168.3 Å³ per formula unit, formation energy -37.22 eV per formula unit

### Ti4SnO10
Space group P-1 (No. 2), 30 atoms in the conventional cell
Cell: a = 4.617 Å, b = 5.498 Å, c = 12.835 Å, α = 101.96 °, β = 90.07 °, γ = 90.10 °
Ti ×2 at 0.5091 0.0818 0.9017; neighbours 6 O at 1.86–2.03 Å, 1 Ti at 2.85 Å
Ti ×1 at 0.5000 0.5000 0.5000; neighbours 6 O at 1.94–2.00 Å
Ti ×2 at 0.9985 0.7963 0.6996; neighbours 6 O at 1.93–1.98 Å
Ti ×1 at 0.0000 0.0000 0.5000; neighbours 6 O at 1.94–1.96 Å
Ti ×2 at 0.9780 0.4089 0.0991; neighbours 6 O at 1.88–2.10 Å
Sn ×2 at 0.4973 0.7012 0.2990; neighbours 6 O at 2.03–2.05 Å
O ×2 at 0.8177 0.5451 0.7625; neighbours 2 Ti at 1.93–1.98 Å, 1 Sn at 2.03 Å
O ×2 at 0.8020 0.7486 0.5625; neighbours 3 Ti at 1.95–2.00 Å
O ×2 at 0.8170 0.9439 0.3606; neighbours 2 Ti at 1.94 Å, 1 Sn at 2.03 Å
O ×2 at 0.7997 0.1491 0.1613; neighbours 3 Ti at 1.96–1.98 Å
O ×2 at 0.8074 0.3437 0.9606; neighbours 3 Ti at 1.91–2.02 Å
O ×2 at 0.7000 0.0331 0.7650; neighbours 2 Ti at 1.93–1.96 Å, 1 Sn at 2.03 Å
O ×2 at 0.6994 0.2447 0.5557; neighbours 2 Ti at 1.94–1.96 Å, 1 Sn at 2.04 Å
O ×2 at 0.6956 0.6455 0.1546; neighbours 2 Ti at 1.88–2.03 Å, 1 Sn at 2.03 Å
O ×2 at 0.6950 0.8456 0.9624; neighbours 3 Ti at 1.86–2.10 Å
O ×2 at 0.6983 0.4365 0.3642; neighbours 2 Ti at 1.94–1.96 Å, 1 Sn at 2.05 Å
Volume 159.4 Å³ per formula unit, formation energy -44.98 eV per formula unit